## Relaxed crystal structure (calculated, ±0.7 kcal/mol per atom)

### Li2MnSi3O8
Space group P1 (No. 1), 14 atoms in the conventional cell
Cell: a = 4.952 Å, b = 6.108 Å, c = 6.251 Å, α = 76.13 °, β = 74.52 °, γ = 73.49 °
Li ×1 at 0.2601 0.6502 0.1418
Li ×1 at 0.7718 0.3191 0.8811
Mn ×1 at 0.6195 0.2774 0.3823
Si ×1 at 0.2924 0.1121 0.1740
Si ×1 at 0.3405 0.7590 0.6004
Si ×1 at 0.7331 0.8855 0.8118
O ×1 at 0.9749 0.1505 0.1402
O ×1 at 0.0708 0.7626 0.8259
O ×1 at 0.4167 0.3392 0.1027
O ×1 at 0.3440 0.5821 0.4531
O ×1 at 0.7148 0.1433 0.6843
O ×1 at 0.3184 0.0196 0.4441
O ×1 at 0.5121 0.8889 0.0572
O ×1 at 0.6310 0.7091 0.7025
Volume 171.9 Å³ per formula unit, formation energy -909 kcal/mol